Crystal structures (calculated, ±0.05 eV per atom)

NiV4S8
Space group C2/m (No. 12), 26 atoms in the conventional cell
Cell: a = 11.054 Å, b = 6.575 Å, c = 7.763 Å, β = 133.74 °
V ×4 at 0.5000 0.7887 0.5000
V ×4 at 0.2321 0.5000 0.9760
Ni ×2 at 0.5000 0.5000 0.0000
S ×4 at 0.4725 0.5000 0.6705
S ×4 at 0.9449 0.5000 0.6734
S ×8 at 0.7083 0.2504 0.1753
Volume 203.8 Å³ per formula unit, formation energy -12.40 eV per formula unit

NiV3S6
Space group R-3 (No. 148), 30 atoms in the conventional cell
Cell: a = 5.635 Å, c = 16.899 Å
V ×3 at 0.0000 0.0000 0.0000
V ×6 at 0.0000 0.0000 0.6698
Ni ×3 at 0.6667 0.3333 0.8333
S ×18 at 0.6689 0.9985 0.9146
Volume 154.9 Å³ per formula unit, formation energy -9.44 eV per formula unit
Same arrangement of atoms: FeTi3S6, FeV3S6, NiTi3S6

NiV2S4
Space group C2/m (No. 12), 14 atoms in the conventional cell
Cell: a = 12.198 Å, b = 3.244 Å, c = 5.807 Å, β = 115.75 °
V ×4 at 0.2585 0.0000 0.8070
Ni ×2 at 0.0000 0.0000 0.5000
S ×4 at 0.3920 0.5000 0.0519
S ×4 at 0.1376 0.5000 0.4792
Volume 103.5 Å³ per formula unit, formation energy -6.74 eV per formula unit

ZnNi4S8
Space group R-3m (No. 166), 39 atoms in the conventional cell
Cell: a = 6.755 Å, c = 16.526 Å
Zn ×3 at 0.6667 0.3333 0.3333
Ni ×3 at 0.3333 0.6667 0.1667
Ni ×9 at 0.5000 0.0000 0.0000
S ×18 at 0.4872 0.5128 0.2568
S ×6 at 0.3333 0.6667 0.4056
Volume 217.7 Å³ per formula unit, formation energy -4.55 eV per formula unit
Same arrangement of atoms: ZnFe4S8, CaCo4S8, MgTi4O8, MgNi4O8

NiZr2S4
Space group Cm (No. 8), 14 atoms in the conventional cell
Cell: a = 13.167 Å, b = 3.666 Å, c = 6.265 Å, β = 118.39 °
Zr ×2 at 0.4979 0.0000 0.4914
Zr ×2 at 0.0041 0.0000 0.0111
Ni ×2 at 0.1761 0.5000 0.3434
S ×2 at 0.3724 0.0000 0.0371
S ×2 at 0.3735 0.5000 0.5396
S ×2 at 0.1272 0.5000 0.9527
S ×2 at 0.1312 0.0000 0.4739
Volume 133.0 Å³ per formula unit, formation energy -10.78 eV per formula unit

Ni3Sb
Space group Pmmn (No. 59), 8 atoms in the conventional cell, origin choice 2
Cell: a = 4.251 Å, b = 5.309 Å, c = 4.482 Å
Ni ×2 at 0.7500 0.7500 0.6837
Ni ×4 at 0.7500 0.9997 0.1739
Sb ×2 at 0.2500 0.7500 0.3200
Volume 50.6 Å³ per formula unit, formation energy -0.92 eV per formula unit

Ni3Sb
Space group Fm-3m (No. 225), 16 atoms in the conventional cell
Cell: a = 5.882 Å
Ni ×4 at 0.0000 0.5000 0.0000
Ni ×8 at 0.7500 0.7500 0.7500
Sb ×4 at 0.5000 0.0000 0.5000
Volume 50.9 Å³ per formula unit, formation energy -0.77 eV per formula unit
Same arrangement of atoms: NbFe3, WAg3, K3Th, Mo3Co

Ni3Sb
Space group Pm-3m (No. 221), 4 atoms in the conventional cell
Cell: a = 3.702 Å
Ni ×3 at 0.5000 0.0000 0.0000
Sb ×1 at 0.5000 0.5000 0.5000
Volume 50.7 Å³ per formula unit, formation energy -0.90 eV per formula unit
Same arrangement of atoms: Pt3Ga, IrPt3, K3Ca, YPb3

Crystal structures (±1.2 kcal/mol per atom)

### NiSb3
Space group Im-3 (No. 204), 32 atoms in the conventional cell
Cell: a = 9.119 Å
Ni ×8 at 0.2500 0.2500 0.2500
Sb ×24 at 0.1583 0.3376 0.0000
Volume 94.8 Å³ per formula unit, formation energy -16 kcal/mol

### Ni3Sb
Space group P6_3/mmc (No. 194), 8 atoms in the conventional cell
Cell: a = 5.250 Å, c = 4.248 Å
Ni ×6 at 0.6745 0.8373 0.2500
Sb ×2 at 0.3333 0.6667 0.7500
Volume 50.7 Å³ per formula unit, formation energy -20 kcal/mol

### NiSb
Space group P6_3/mmc (No. 194), 4 atoms in the conventional cell
Cell: a = 3.924 Å, c = 5.109 Å
Ni ×2 at 0.0000 0.0000 0.0000
Sb ×2 at 0.3333 0.6667 0.2500
Volume 34.1 Å³ per formula unit, formation energy -16 kcal/mol

### Ni5Sb2
Space group C2/m (No. 12), 28 atoms in the conventional cell
Cell: a = 12.871 Å, b = 5.384 Å, c = 6.102 Å, β = 117.72 °
Ni ×4 at 0.5000 0.2524 0.0000
Ni ×4 at 0.6262 0.0000 0.8453
Ni ×4 at 0.6019 0.5000 0.4072
Ni ×8 at 0.7295 0.2530 0.2562
Sb ×4 at 0.6266 0.5000 0.8502
Sb ×4 at 0.6042 0.0000 0.4009
Volume 93.6 Å³ per formula unit, formation energy -40 kcal/mol

### NiSb2
Space group Pnnm (No. 58), 6 atoms in the conventional cell
Cell: a = 5.183 Å, b = 6.284 Å, c = 3.811 Å
Ni ×2 at 0.5000 0.5000 0.0000
Sb ×4 at 0.7168 0.8597 0.0000
Volume 62.1 Å³ per formula unit, formation energy -18 kcal/mol

### NiSbSe
Space group P2_13 (No. 198), 12 atoms in the conventional cell
Cell: a = 6.065 Å
Ni ×4 at 0.9910 0.9910 0.9910
Sb ×4 at 0.3709 0.1291 0.8709
Se ×4 at 0.8759 0.1241 0.6241
Volume 55.8 Å³ per formula unit, formation energy -28 kcal/mol

### NiSiSb
Space group P4/nmm (No. 129), 6 atoms in the conventional cell, origin choice 2
Cell: a = 3.955 Å, c = 6.638 Å
Si ×2 at 0.7500 0.7500 0.7944
Ni ×2 at 0.7500 0.2500 0.0000
Sb ×2 at 0.7500 0.7500 0.2996
Volume 51.9 Å³ per formula unit, formation energy 4 kcal/mol

### SmNi2Sb2
Space group I4/mmm (No. 139), 10 atoms in the conventional cell
Cell: a = 4.296 Å, c = 10.564 Å
Sm ×2 at 0.5000 0.5000 0.5000
Ni ×4 at 0.5000 0.0000 0.2500
Sb ×4 at 0.0000 0.0000 0.3664
Volume 97.5 Å³ per formula unit, formation energy -81 kcal/mol